# Crystal structures (calculated, from a machine-learned potential, ±0.05 eV/atom)

### RbGeO3
Space group Pm-3m (No. 221), 5 atoms in the conventional cell
Cell: a = 3.873 Å
Rb ×1 at 0.5000 0.5000 0.5000; neighbours 12 O at 2.74 Å
Ge ×1 at 0.0000 0.0000 0.0000; neighbours 6 O at 1.94 Å
O ×3 at 0.0000 0.0000 0.5000; neighbours 2 Ge at 1.94 Å, 4 Rb at 2.74 Å
Volume 58.1 Å³ per formula unit, formation energy -1.268 eV/atom

### YRu3Si2
Space group P6/mmm (No. 191), 6 atoms in the conventional cell
Cell: a = 5.499 Å, c = 3.620 Å
Y ×1 at 0.0000 0.0000 0.0000; neighbours 6 Si at 3.18 Å, 12 Ru at 3.29 Å, 2 Y at 3.62 Å
Si ×2 at 0.6667 0.3333 0.0000; neighbours 6 Ru at 2.41 Å, 3 Y at 3.18 Å
Ru ×3 at 0.5000 0.5000 0.5000; neighbours 4 Si at 2.41 Å, 6 Ru at 2.75–3.62 Å, 4 Y at 3.29 Å
Volume 94.8 Å³ per formula unit, formation energy -0.628 eV/atom

### Mn3CoP4
Space group Pm (No. 6), 8 atoms in the conventional cell
Cell: a = 5.158 Å, b = 3.182 Å, c = 5.798 Å, β = 90.16 °
Mn ×1 at 0.9949 0.0000 0.8073; neighbours 6 P at 2.22–2.35 Å, 2 Co at 2.65 Å, 4 Mn at 2.78–3.18 Å
Mn ×1 at 0.5024 0.5000 0.2954; neighbours 6 P at 2.29–2.40 Å, 4 Mn at 2.63–3.18 Å, 2 Co at 2.82 Å
Mn ×1 at 0.0011 0.5000 0.2002; neighbours 6 P at 2.28–2.39 Å, 6 Mn at 2.63–3.18 Å
Co ×1 at 0.4960 0.0000 0.6968; neighbours 6 P at 2.24–2.35 Å, 4 Mn at 2.65–2.82 Å, 2 Co at 3.18 Å
P ×1 at 0.3119 0.0000 0.0675; neighbours 5 Mn at 2.22–2.39 Å, 1 Co at 2.35 Å
P ×1 at 0.8145 0.0000 0.4353; neighbours 1 Co at 2.24 Å, 5 Mn at 2.31–2.40 Å
P ×1 at 0.6875 0.5000 0.9213; neighbours 2 Co at 2.28 Å, 4 Mn at 2.28–2.37 Å
P ×1 at 0.1916 0.5000 0.5761; neighbours 4 Mn at 2.29–2.39 Å, 2 Co at 2.34 Å
Volume 95.2 Å³ per formula unit, formation energy -0.588 eV/atom